## Reactions of CdS with sulfides of group 13 (computed, from a machine-learned potential, ±15 kJ/mol)

element  reaction               energy per formula unit of product (kJ/mol)
Al       Al2S3 + CdS ⟶ CdAl2S4  -21
Ga       Ga2S3 + CdS ⟶ CdGa2S4  -24
In       In2S3 + CdS ⟶ CdIn2S4  -25

* * *

## Reactions of Cr2S3 with sulfides of group 12 (±4 kcal/mol)

element: Zn, Cd, Hg
reaction: ZnS + Cr2S3 = ZnCr2S4, CdS + Cr2S3 = CdCr2S4, HgS + Cr2S3 = HgCr2S4
reaction energy per formula unit formed (kcal/mol): -7, -5, -7
change in volume (%): -0.3, -0.7, 1.4

* * *

## Reactions of CdSe with selenides of the lanthanides (±8 kcal/mol)

| element | reaction | energy per formula unit of product (kcal/mol) |
| --- | --- | --- |
| Dy | 2 Dy2Se3 + CdSe ⟶ CdDy4Se7 | 10 |
| Ho | 2 Ho2Se3 + CdSe ⟶ CdHo4Se7 | 6 |
| Tm | 2 Tm2Se3 + CdSe ⟶ CdTm4Se7 | 10 |

* * *

## Reactions of CeO2 with oxides of the lanthanides (±30 kJ/mol)

element,reaction,reaction energy per formula unit formed (kJ/mol),change in volume (%)
Sm,Sm2O3 + 5 CeO2 -> Ce5Sm2O13,64,0.4
Gd,Gd2O3 + 5 CeO2 -> Ce5Gd2O13,71,0.6
Dy,Dy2O3 + 5 CeO2 -> Ce5Dy2O13,68,0.9